# Mixtures of solids and their lowest-energy products at 0 K (calculated, from a machine-learned potential)

PBr5 + OsBr4: no products of lower energy found
GeI4 + DyI3: no products of lower energy found

* * *

PBr5 + PbBr2: no products of lower energy found
12 Cs2O + 6 Ce → 22 Cs + Ce5O9 + Cs2CeO3   -613 ± 18 kcal/mol
12 PdSe2 + 14 Rh → 3 Pd4Se + 7 Rh2Se3   -206 ± 40 kcal/mol

* * *

PBr3 + LuBr3: no products of lower energy found
3 Np2S5 + 5 Tl2S ⟶ 2 Np3S5 + 10 TlS   -4 ± 19 kcal/mol

* * *

PBr3 + CoBr2: no products of lower energy found

RuTe2 + GeTe: no products of lower energy found

MoF6 + RuF3: no products of lower energy found

Bi2O3 + Np2O5: no products of lower energy found

SrF2 + Hg: no products of lower energy found

HgS + Ga2S3 ⟶ HgGa2S4
Formation energies (kcal/mol): HgS -11.6; Ga2S3 -100.0; HgGa2S4 -117.2.
ΔE = 1×(-117.2) − 1×(-11.6) − 1×(-100.0) ≈ -6 ± 4 kcal/mol

3 PdF4 + 4 Pr ⟶ 3 Pd + 4 PrF3
Formation energies (kcal/mol): PdF4 -130.8; Pr 0.0; Pd 0.0; PrF3 -406.3.
ΔE = 3×(0.0) + 4×(-406.3) − 3×(-130.8) − 4×(0.0) ≈ -1233 ± 9 kcal/mol

DyF3 + VF5: no products of lower energy found

* * *

PBr5 + TlBr3: no products of lower energy found
RhF3 + Pr → Rh + PrF3   −1066 ± 10 kJ/mol
Ac2O3 + 2 Nd → 2 Ac + Nd2O3   −41 ± 13 kJ/mol

* * *

PBr5 + PaBr5: no products of lower energy found
3 Ga2Te3 + SnTe → Ga6SnTe10   -9 ± 50 kJ/mol
2 MoCl6 + SbCl3 → 2 MoCl5 + SbCl5   -52 ± 13 kJ/mol
2 Tc2O7 + 7 Th → 4 Tc + 7 ThO2   -6520 ± 50 kJ/mol

* * *

3 PBr5 + 5 Tm = 3 P + 5 TmBr3   -793 ± 10 kcal/mol
Cr2Se3 + HfSe2: no products of lower energy found
LuBr3 + Hf: no products of lower energy found

* * *

3 PBr5 + 5 Dy ⟶ 3 P + 5 DyBr3   -3359 ± 40 kJ/mol
As2Se3 + 3 Hg ⟶ 2 As + 3 HgSe   -92 ± 30 kJ/mol
HfF4 + CeF3: no products of lower energy found
3 CuS + 2 Ho ⟶ 3 Cu + Ho2S3   -992 ± 30 kJ/mol
HoI3 + BeI2: no products of lower energy found
5 BiCl3 + 3 Ta ⟶ 5 Bi + 3 TaCl5   -677 ± 40 kJ/mol
PCl5 + RbCl: no products of lower energy found
CaS + BaS: no products of lower energy found
Dy2O3 + 2 Ho ⟶ 2 Dy + Ho2O3   -17 ± 13 kJ/mol
4 HI + Ti ⟶ 2 H2 + TiI4   -389 ± 50 kJ/mol

* * *

2 PBr5 + 5 Mg = 2 P + 5 MgBr2
Formation energies (eV): PBr5 -1.9829; Mg 0.0000; P 0.0000; MgBr2 -5.3064.
ΔE = 2×(0.0000) + 5×(-5.3064) − 2×(-1.9829) − 5×(0.0000) ≈ -22.57 ± 0.3 eV

BaF2 + CF4: no products of lower energy found

3 ZrBr4 + 4 Y = 3 Zr + 4 YBr3
Formation energies (eV): ZrBr4 -7.223; Y 0.000; Zr 0.000; YBr3 -8.644.
ΔE = 3×(0.000) + 4×(-8.644) − 3×(-7.223) − 4×(0.000) ≈ -12.91 ± 0.4 eV

2 Sb2O5 + Ir = IrO2 + 4 SbO2
Formation energies (eV): Sb2O5 -10.552; Ir 0.000; IrO2 -2.588; SbO2 -4.780.
ΔE = 1×(-2.588) + 4×(-4.780) − 2×(-10.552) − 1×(0.000) ≈ -0.60 ± 0.3 eV

Bi2O3 + CdO = CdBi2O4
Formation energies (eV): Bi2O3 -5.92; CdO -2.66; CdBi2O4 -8.64.
ΔE = 1×(-8.64) − 1×(-5.92) − 1×(-2.66) = -0.06 ± 0.12 eV

BeI2 + AgI: no products of lower energy found

* * *

2 PBr5 + 5 Ba -> 2 P + 5 BaBr2   −802 ± 8 kcal/mol
HfO2 + Sc2O3: no products of lower energy found
SiO2 + Hg: no products of lower energy found
WF6 + AsF3: no products of lower energy found
TlBr3 + Dy -> Tl + DyBr3   −140 ± 2 kcal/mol
CdCl2 + BeCl2: no products of lower energy found
TlCl + BaCl2: no products of lower energy found
SmF3 + Ag: no products of lower energy found